# Crystal structures (computed, ±5 kJ/mol per atom)

BaCaAlF7
Space group P2/c (No. 13), 40 atoms in the conventional cell
Cell: a = 5.324 Å, b = 5.344 Å, c = 19.224 Å, β = 103.76 °
Ba ×4 at 0.1817 0.7607 0.9326
Ca ×2 at 0.0000 0.3197 0.7500
Ca ×2 at 0.5000 0.7934 0.7500
Al ×4 at 0.3191 0.2253 0.6193
F ×4 at 0.6597 0.0467 0.4346
F ×4 at 0.1582 0.0295 0.6751
F ×4 at 0.0050 0.2818 0.5603
F ×4 at 0.4651 0.5933 0.0640
F ×4 at 0.6164 0.8619 0.1810
F ×4 at 0.7374 0.4833 0.8261
F ×4 at 0.7767 0.3615 0.1918
Volume 132.8 Å³ per formula unit, formation energy -4007 kJ/mol

Na7Zn2Nb2Si3P3O24
Space group P1 (No. 1), 123 atoms in the conventional cell
Cell: a = 8.886 Å, b = 8.919 Å, c = 22.119 Å, α = 89.74 °, β = 89.90 °, γ = 60.29 °
Na: neighbours 6 to 8 O at 2.23–3.04 Å
Nb: neighbours 6 O at 1.85–2.15 Å
Zn: neighbours 5 to 6 O at 1.94–2.33 Å
Si: neighbours 4 O at 1.57–1.72 Å
P: neighbours 4 O at 1.49–1.59 Å
O: neighbours 0 to 1 Si at 1.57–1.72 Å, 0 to 1 Nb at 1.85–2.15 Å, 0 to 3 Na at 2.23–3.04 Å, 0 to 1 P at 1.49–1.59 Å, 0 to 1 Zn at 1.94–2.33 Å
Volume 507.5 Å³ per formula unit, formation energy -10283 kJ/mol

La3PI3
Space group I4_132 (No. 214), 56 atoms in the conventional cell
Cell: a = 12.366 Å
La ×24 at 0.3921 0.6421 0.6250
P ×8 at 0.3750 0.1250 0.8750
I ×24 at 0.1134 0.1366 0.6250
Volume 236.4 Å³ per formula unit, formation energy -1127 kJ/mol

Ag2SiP2
Space group I-42d (No. 122), 20 atoms in the conventional cell
Cell: a = 6.516 Å, c = 8.481 Å
Si ×4 at 0.0000 0.0000 0.0000
Ag ×8 at 0.5529 0.2500 0.1250
P ×8 at 0.6705 0.7500 0.6250
Volume 90.0 Å³ per formula unit, formation energy -42 kJ/mol